# Ni3OF5 polymorphs (computed, machine-learned potential, ±1.4 kcal/mol)

1) C2/m, 97.0 Å³ per formula unit, relative energy 2.1 kcal/mol; a = 8.869 Å, b = 6.598 Å, c = 7.126 Å, β = 111.4 °
   Ni: 4 to 6 F at 1.96–2.04 Å, 0 to 2 O at 1.93–1.95 Å
   O: 3 Ni at 1.93–1.95 Å
   F: 3 Ni at 1.96–2.04 Å
2) C2/m, 95.5 Å³ per formula unit, relative energy 0.0 kcal/mol; a = 8.793 Å, b = 6.605 Å, c = 7.067 Å, β = 111.5 °
   Ni: 4 to 6 F at 1.95–2.02 Å, 0 to 2 O at 1.84–1.95 Å
   O: 3 Ni at 1.84–1.95 Å
   F: 3 Ni at 1.95–2.02 Å
3) C2/m, 97.3 Å³ per formula unit, relative energy 1.2 kcal/mol; a = 8.883 Å, b = 6.595 Å, c = 7.139 Å, β = 111.5 °
   Ni: 0 to 2 O at 1.89–1.97 Å, 4 to 6 F at 1.95–2.04 Å
   O: 3 Ni at 1.89–1.97 Å
   F: 3 Ni at 1.95–2.04 Å
4) Pmn2_1, 97.1 Å³ per formula unit, relative energy 0.3 kcal/mol; a = 3.041 Å, b = 4.612 Å, c = 13.846 Å
   Ni: 0 to 2 O at 1.87–1.92 Å, 4 to 6 F at 1.98–2.04 Å
   O: 3 Ni at 1.87–1.92 Å
   F: 3 Ni at 1.98–2.04 Å


# Ni3P4O14 polymorphs (±14 kJ/mol)

1) P-1, 233.8 Å³ per formula unit, energy above the lowest 53.2 kJ/mol
   Ni: 5 to 6 O at 1.85–2.26 Å
   P: 4 O at 1.49–1.60 Å
   O: 1 to 2 P at 1.49–1.60 Å, 0 to 2 Ni at 1.85–2.26 Å

2) P2_1/c, 229.7 Å³ per formula unit, energy above the lowest 0.0 kJ/mol
   Ni: 6 O at 1.82–2.21 Å
   P: 4 O at 1.47–1.58 Å
   O: 1 to 2 P at 1.47–1.58 Å, 0 to 2 Ni at 1.82–2.21 Å

3) P2_1/c, 240.0 Å³ per formula unit, energy above the lowest 47.5 kJ/mol
   Ni: 6 O at 1.81–2.24 Å
   P: 4 O at 1.45–1.60 Å
   O: 1 to 2 P at 1.45–1.60 Å, 0 to 2 Ni at 1.81–2.24 Å

4) P-1, 228.6 Å³ per formula unit, energy above the lowest 70.9 kJ/mol
   Ni: 5 to 6 O at 1.83–2.23 Å
   P: 4 O at 1.48–1.59 Å
   O: 1 to 2 P at 1.48–1.59 Å, 0 to 2 Ni at 1.83–2.23 Å


# Ni3Pb2S2 polymorphs (±7 meV/atom)

A) I2_13, 123.9 Å³ per formula unit, energy above the lowest 31 meV/atom
   Ni: 2 S at 2.15 Å
   Pb: 7 S at 3.11–3.54 Å
   S: 3 Ni at 2.15 Å, 7 Pb at 3.11–3.54 Å

B) R-3m, 120.6 Å³ per formula unit, energy above the lowest 0 meV/atom
   Ni: 2 S at 2.18 Å
   Pb: 8 S at 3.02–3.54 Å
   Pb: 6 S at 3.31 Å
   S: 3 Ni at 2.18 Å, 7 Pb at 3.02–3.54 Å